## Relaxed crystal structure (computed, machine-learned potential, ±0.03 eV per atom)

MgTi2Si2O8
Space group Amm2 (No. 38), 26 atoms in the conventional cell
Cell: a = 6.195 Å, b = 5.532 Å, c = 8.249 Å
Mg ×2; neighbours 4 O at 1.93–2.06 Å
Ti ×4; neighbours 6 O at 1.88–2.26 Å, 1 Ti at 2.83 Å
Si ×2; neighbours 4 O at 1.63 Å
Si ×2; neighbours 4 O at 1.59–1.66 Å
O ×4; neighbours 1 Si at 1.63 Å, 1 Mg at 1.93 Å, 1 Ti at 2.02 Å
O ×4; neighbours 1 Si at 1.59 Å, 1 Ti at 1.88 Å
O ×4; neighbours 1 Si at 1.63 Å, 2 Ti at 2.03 Å
O ×4; neighbours 1 Si at 1.66 Å, 1 Mg at 2.06 Å, 2 Ti at 2.26 Å
Volume 141.3 Å³ per formula unit, formation energy -40.18 eV per formula unit